## Polymorphs of Li3CuFe3O8 (calculated, machine-learned potential, ±10 kJ/mol)

a) R-3m, 140.7 Å³ per formula unit, energy above the lowest 15.3 kJ/mol; a = 5.823 Å, c = 14.374 Å
   Li: 6 O at 2.11–2.14 Å
   Fe: 6 O at 2.00–2.02 Å
   Cu: 6 O at 1.96 Å
   O: 2 to 3 Fe at 2.00–2.02 Å, 2 to 3 Li at 2.11–2.14 Å, 0 to 1 Cu at 1.96 Å
b) P-1, 141.8 Å³ per formula unit, energy above the lowest 0.0 kJ/mol; a = 5.698 Å, b = 5.744 Å, c = 5.916 Å, α = 118.7 °, β = 118.7 °, γ = 90.2 °
   Li: 6 O at 2.04–2.30 Å
   Fe: 6 O at 1.81–2.12 Å
   Cu: 6 O at 1.84–2.32 Å
   O: 2 to 3 Fe at 1.81–2.12 Å, 2 to 3 Li at 2.04–2.30 Å, 0 to 1 Cu at 1.84–2.32 Å

## Polymorphs of Li3CuS2 (±4 kJ/mol)

a) P4_2/nmc, 83.9 Å³ per formula unit, relative energy 24.1 kJ/mol; a = 3.728 Å, c = 12.068 Å; origin choice 2
   Li (0.250, 0.750, 0.750): 4 S at 2.38 Å
   Li (0.250, 0.250, 0.427): 5 S at 2.41–2.72 Å
   Cu (0.250, 0.750, 0.250): 4 S at 2.38 Å
   S (0.750, 0.750, 0.373): 2 Cu at 2.38 Å, 7 Li at 2.38–2.72 Å
b) Pmma, 87.7 Å³ per formula unit, relative energy 4.8 kJ/mol; a = 7.919 Å, b = 3.960 Å, c = 5.592 Å
   Li (0.750, 0.000, 0.755): 4 S at 2.41–2.44 Å
   Li (0.505, 0.500, 0.249): 4 S at 2.40–2.46 Å
   Cu (0.250, 0.000, 0.739): 4 S at 2.39–2.46 Å
   S (0.000, 0.000, 0.000): 6 Li at 2.41 Å, 2 Cu at 2.46 Å
   S (0.750, 0.500, 0.500): 2 Cu at 2.39 Å, 6 Li at 2.40–2.46 Å
c) Ibam, 95.2 Å³ per formula unit, relative energy 0.0 kJ/mol; a = 5.678 Å, b = 11.205 Å, c = 5.983 Å
   Li (0.000, 0.264, 0.750): 4 S at 2.44 Å
   Li (0.500, 0.500, 0.750): 4 S at 2.48 Å
   Cu (0.000, 0.500, 0.500): 2 S at 2.16 Å
   S (0.774, 0.134, 0.500): 1 Cu at 2.16 Å, 6 Li at 2.44–2.48 Å
d) I4_132, 94.4 Å³ per formula unit, relative energy 54.0 kJ/mol; a = 9.107 Å
   Li (0.250, 0.863, 0.000): 4 S at 2.46–2.64 Å
   Cu (0.875, 0.375, 0.125): 2 S at 2.13 Å
   S (0.260, 0.740, 0.240): 1 Cu at 2.13 Å, 6 Li at 2.46–2.64 Å

## Polymorphs of Li3Eu (±7 meV/atom)

A) P2_1/m, 113.1 Å³ per formula unit, energy above the lowest 0 meV/atom
   Li: 5 Li at 2.81–3.10 Å, 3 Eu at 3.61–3.92 Å
   Li: 5 Li at 2.81–3.02 Å, 4 Eu at 3.46–3.66 Å
   Li: 6 Li at 3.02–3.10 Å, 3 Eu at 3.79–3.81 Å
   Eu: 10 Li at 3.46–3.92 Å, 6 Eu at 4.15–4.41 Å
B) Fm-3m, 115.8 Å³ per formula unit, energy above the lowest 57 meV/atom
   Li: 4 Eu at 3.35 Å
   Li: 6 Eu at 3.87 Å
   Eu: 14 Li at 3.35–3.87 Å